Average voltages against Li, lowest structures at 0 K (computed, ±0.17 V)

{"composition without Li": "MnFeP2O8", "step": "MnFeP2O8 to LiMn2Fe2P4O16", "Li per unit of it": "0 to 0.5", "voltage against Li metal (V)": "3.76"}
{"composition without Li": "MnFeP2O8", "step": "LiMn2Fe2P4O16 to Li2MnFeP2O8", "Li per unit of it": "0.5 to 2", "voltage against Li metal (V)": "3.74"}


composition without Li  step                    Li per unit of it  voltage against Li metal (V)  ± (V)
MnO3                    Li2MnO3 to Li3MnO3      2 to 3             1.50                          0.13
MnO4                    Li95Mn16O64 to Li6MnO4  5.94 to 6          2.71                          1.2


Average voltages against Li, lowest structures at 0 K (±0.14 V)

| composition without Li | step | Li per unit of it | voltage against Li metal (V) |
| --- | --- | --- | --- |
| MnPO4 | MnPO4 to LiMnPO4 | 0 to 1 | 3.98 |
| MnP2O7 | MnP2O7 to LiMnP2O7 | 0 to 1 | 4.81 |
| MnP2O7 | LiMnP2O7 to Li2MnP2O7 | 1 to 2 | 3.97 |